# Relaxed crystal structures (computed, ±0.7 kcal/mol per atom)

Ca10V6O25
Space group P-6 (No. 174), 41 atoms in the conventional cell
Cell: a = 9.885 Å, c = 6.878 Å
Ca ×3 at 0.7902 0.7682 0.0000; neighbours 6 O at 2.19–2.49 Å
Ca ×3 at 0.2746 0.2806 0.5000; neighbours 6 O at 2.26–2.85 Å
Ca ×2 at 0.3333 0.6667 0.7534; neighbours 9 O at 2.34–3.07 Å
Ca ×2 at 0.6667 0.3333 0.7500; neighbours 9 O at 2.42–2.83 Å
V ×3 at 0.0288 0.3872 0.5000; neighbours 4 O at 1.70–1.74 Å
V ×3 at 0.9678 0.5823 0.0000; neighbours 4 O at 1.69–1.72 Å
O ×6 at 0.7348 0.0901 0.8022; neighbours 1 V at 1.71 Å, 3 Ca at 2.26–2.83 Å
O ×6 at 0.2342 0.9123 0.6925; neighbours 1 V at 1.70 Å, 3 Ca at 2.38–3.07 Å
O ×3 at 0.5213 0.1393 0.0000; neighbours 1 V at 1.72 Å, 3 Ca at 2.44–2.49 Å
O ×3 at 0.4539 0.8630 0.5000; neighbours 1 V at 1.74 Å, 3 Ca at 2.27–2.43 Å
O ×3 at 0.1626 0.6498 0.0000; neighbours 1 V at 1.69 Å, 2 Ca at 2.34 Å
O ×3 at 0.8330 0.3222 0.5000; neighbours 1 V at 1.71 Å, 3 Ca at 2.42–2.85 Å
O ×1 at 0.0000 0.0000 0.0000; neighbours 3 Ca at 2.19 Å
Volume 582.1 Å³ per formula unit, formation energy -2865 kcal/mol

CaVO3
Space group Pnma (No. 62), 20 atoms in the conventional cell
Cell: a = 5.328 Å, b = 7.501 Å, c = 5.290 Å
Ca ×4 at 0.0326 0.7500 0.4947; neighbours 12 O at 2.36–3.11 Å
V ×4 at 0.0000 0.5000 0.0000; neighbours 6 O at 1.90 Å
O ×4 at 0.5102 0.2500 0.4393; neighbours 2 V at 1.90 Å, 4 Ca at 2.36–2.95 Å
O ×8 at 0.2849 0.9685 0.2143; neighbours 2 V at 1.91 Å, 4 Ca at 2.38–3.11 Å
Volume 52.9 Å³ per formula unit, formation energy -342 kcal/mol

# Crystal structures of CaV2S4 (±7 meV/atom)

1) I4_1/amd, 144.1 Å³ per formula unit, relative energy 0 meV/atom
   Ca: 4 S at 2.63 Å
   V: 6 S at 2.45–2.52 Å
   S: 3 V at 2.45–2.52 Å, 1 Ca at 2.63 Å

2) Fd-3m, 148.4 Å³ per formula unit, relative energy 12 meV/atom
   Ca: 4 S at 2.61 Å
   V: 6 S at 2.48 Å
   S: 3 V at 2.48 Å, 1 Ca at 2.61 Å

# Relaxed crystal structures (±5 kJ/mol per atom)

CaV6O23
Space group P1 (No. 1), 30 atoms in the conventional cell
Cell: a = 3.609 Å, b = 9.302 Å, c = 12.459 Å, α = 93.37 °, β = 90.29 °, γ = 100.15 °
Ca ×1 at 0.9496 0.3170 0.2512; neighbours 8 O at 2.21–3.11 Å
V ×1 at 0.3033 0.0743 0.8002; neighbours 6 O at 1.58–2.27 Å
V ×1 at 0.7913 0.8988 0.1838; neighbours 6 O at 1.59–2.29 Å
V ×1 at 0.2636 0.9199 0.5683; neighbours 5 O at 1.58–1.98 Å
V ×1 at 0.8424 0.1003 0.4275; neighbours 5 O at 1.63–1.96 Å
V ×1 at 0.3638 0.1296 0.0533; neighbours 6 O at 1.65–2.21 Å
V ×1 at 0.7356 0.8673 0.9356; neighbours 6 O at 1.58–2.42 Å
O ×1 at 0.1710 0.5074 0.7233; neighbours 2 O at 1.26 Å
O ×1 at 0.5293 0.4945 0.3463; neighbours 1 O at 1.21 Å, 2 Ca at 2.65 Å
O ×1 at 0.3208 0.0507 0.4471; neighbours 3 V at 1.88–1.98 Å
O ×1 at 0.7929 0.9854 0.5550; neighbours 3 V at 1.91–1.96 Å
O ×1 at 0.3997 0.2136 0.9401; neighbours 2 V at 1.65–2.10 Å
O ×1 at 0.6977 0.7823 0.0592; neighbours 2 V at 1.77–1.83 Å
O ×1 at 0.0741 0.5223 0.0358; neighbours 1 O at 1.21 Å
O ×1 at 0.0253 0.4572 0.8086; neighbours 1 O at 1.26 Å
O ×1 at 0.4267 0.2695 0.1526; neighbours 1 V at 1.73 Å, 2 Ca at 2.21 Å
O ×1 at 0.6777 0.7339 0.8495; neighbours 1 V at 1.58 Å
O ×1 at 0.2600 0.9098 0.7077; neighbours 2 V at 1.75–1.84 Å
O ×1 at 0.8330 0.0767 0.2905; neighbours 2 V at 1.71–2.04 Å, 1 Ca at 2.28 Å
O ×1 at 0.9940 0.4640 0.6358; neighbours 1 O at 1.27 Å
O ×1 at 0.5681 0.5405 0.4392; neighbours 1 O at 1.21 Å
O ×1 at 0.1876 0.7564 0.5194; neighbours 1 V at 1.58 Å
O ×1 at 0.9247 0.2783 0.4389; neighbours 1 V at 1.63 Å, 1 Ca at 2.39 Å
O ×1 at 0.2869 0.9526 0.1657; neighbours 3 V at 1.79–2.21 Å
O ×1 at 0.8103 0.0422 0.8335; neighbours 3 V at 1.81–2.11 Å
O ×1 at 0.3542 0.2009 0.7192; neighbours 1 V at 1.58 Å
O ×1 at 0.7408 0.7805 0.2721; neighbours 1 V at 1.59 Å
O ×1 at 0.2656 0.9342 0.9440; neighbours 4 V at 1.90–2.27 Å
O ×1 at 0.8387 0.0780 0.0632; neighbours 4 V at 1.87–2.42 Å, 1 Ca at 3.11 Å
O ×1 at 0.0716 0.5409 0.1324; neighbours 1 O at 1.21 Å, 1 Ca at 2.60 Å
Volume 410.9 Å³ per formula unit, formation energy -5203 kJ/mol

---

MgY2
Space group I4/mmm (No. 139), 6 atoms in the conventional cell
Cell: a = 3.726 Å, c = 12.580 Å
Y ×4 at 0.5000 0.5000 0.3475; neighbours 4 Mg at 3.26 Å, 9 Y at 3.60–3.84 Å
Mg ×2 at 0.5000 0.5000 0.0000; neighbours 8 Y at 3.26 Å
Volume 87.3 Å³ per formula unit, formation energy -19 kJ/mol

---

Ge3As2Te6
Space group P1 (No. 1), 11 atoms in the conventional cell
Cell: a = 4.103 Å, b = 4.176 Å, c = 19.843 Å, α = 84.60 °, β = 84.14 °, γ = 60.76 °
Ge ×1 at 0.0116 0.9784 0.0005; neighbours 5 Te at 2.79–3.09 Å
Ge ×1 at 0.2912 0.2403 0.1770; neighbours 4 Te at 2.79–3.09 Å
Ge ×1 at 0.7382 0.7053 0.8241; neighbours 5 Te at 2.78–3.05 Å
Te ×1 at 0.0675 0.1261 0.7374; neighbours 3 Ge at 2.78–3.05 Å, 2 As at 2.89–2.93 Å
Te ×1 at 0.9004 0.9334 0.2608; neighbours 1 As at 2.78 Å, 3 Ge at 2.82–3.09 Å
Te ×1 at 0.1841 0.1935 0.4337; neighbours 2 As at 2.73 Å
Te ×1 at 0.7973 0.8383 0.5676; neighbours 3 As at 2.70–2.96 Å
Te ×1 at 0.3380 0.4081 0.9116; neighbours 5 Ge at 2.79–3.09 Å
Te ×1 at 0.6152 0.6780 0.0865; neighbours 3 Ge at 2.79–2.86 Å
As ×1 at 0.4723 0.4238 0.6458; neighbours 5 Te at 2.70–2.96 Å
As ×1 at 0.5841 0.4748 0.3553; neighbours 3 Te at 2.73–2.78 Å
Volume 294.7 Å³ per formula unit, formation energy -29 kJ/mol

### CaV2O4
Space group P1 (No. 1), 42 atoms in the conventional cell
Cell: a = 6.145 Å, b = 6.161 Å, c = 15.214 Å, α = 88.77 °, β = 89.17 °, γ = 60.69 °
Ca ×1 at 0.3341 0.8377 0.9565; neighbours 4 O at 2.16–2.22 Å
Ca ×1 at 0.0012 0.5013 0.6218; neighbours 4 O at 2.14–2.17 Å
Ca ×1 at 0.0000 0.5003 0.9999; neighbours 6 O at 2.27–2.32 Å
Ca ×1 at 0.6663 0.1601 0.2889; neighbours 4 O at 2.16–2.20 Å
Ca ×1 at 0.3351 0.8379 0.7121; neighbours 4 O at 2.17–2.21 Å
Ca ×1 at 0.9996 0.4978 0.3724; neighbours 4 O at 2.17–2.21 Å
V ×1 at 0.8360 0.8363 0.8299; neighbours 6 O at 1.96–2.25 Å
V ×1 at 0.3312 0.3426 0.8301; neighbours 6 O at 1.96–2.24 Å
V ×1 at 0.5004 0.4992 0.5007; neighbours 6 O at 2.00–2.09 Å
V ×1 at 0.8347 0.3412 0.8303; neighbours 6 O at 1.96–2.23 Å
V ×1 at 0.6699 0.1701 0.6653; neighbours 6 O at 2.00–2.10 Å
V ×1 at 0.9989 0.0003 0.5004; neighbours 6 O at 1.99–2.12 Å
V ×1 at 0.1705 0.1510 0.1695; neighbours 6 O at 1.98–2.15 Å
V ×1 at 0.5000 0.0010 0.5004; neighbours 6 O at 1.99–2.10 Å
V ×1 at 0.1718 0.6644 0.1691; neighbours 6 O at 1.98–2.17 Å
V ×1 at 0.3312 0.8277 0.3379; neighbours 6 O at 1.98–2.09 Å
V ×1 at 0.6567 0.6649 0.1696; neighbours 6 O at 1.95–2.18 Å
V ×1 at 0.6664 0.1640 0.0443; neighbours 4 O at 1.92–1.94 Å
O ×1 at 0.6989 0.6529 0.8954; neighbours 2 V at 1.96 Å, 2 Ca at 2.16–2.27 Å
O ×1 at 0.0017 0.5115 0.7622; neighbours 3 V at 2.04 Å, 1 Ca at 2.14 Å
O ×1 at 0.1523 0.6572 0.8941; neighbours 2 V at 1.96 Å, 2 Ca at 2.16–2.28 Å
O ×1 at 0.1493 0.2032 0.8955; neighbours 2 V at 1.96 Å, 2 Ca at 2.16–2.27 Å
O ×1 at 0.5323 0.4516 0.7556; neighbours 3 V at 2.00–2.06 Å, 1 Ca at 2.17 Å
O ×1 at 0.3884 0.3096 0.5799; neighbours 3 V at 2.00–2.08 Å, 1 Ca at 2.17 Å
O ×1 at 0.5260 0.0364 0.7558; neighbours 3 V at 2.00–2.03 Å, 1 Ca at 2.19 Å
O ×1 at 0.6662 0.1677 0.9180; neighbours 4 V at 1.92–2.25 Å
O ×1 at 0.8218 0.2987 0.5749; neighbours 3 V at 1.99–2.08 Å, 1 Ca at 2.17 Å
O ×1 at 0.6542 0.1798 0.4332; neighbours 3 V at 2.01–2.12 Å, 1 Ca at 2.20 Å
O ×1 at 0.9455 0.0390 0.7538; neighbours 3 V at 2.00–2.03 Å, 1 Ca at 2.18 Å
O ×1 at 0.8041 0.8822 0.5738; neighbours 3 V at 1.99–2.10 Å, 1 Ca at 2.16 Å
O ×1 at 0.1917 0.1215 0.4264; neighbours 3 V at 2.01–2.09 Å, 1 Ca at 2.17 Å
O ×1 at 0.0533 0.9500 0.2488; neighbours 3 V at 1.98–2.07 Å, 1 Ca at 2.16 Å
O ×1 at 0.1769 0.6972 0.4257; neighbours 3 V at 2.00–2.09 Å, 1 Ca at 2.18 Å
O ×1 at 0.3453 0.8214 0.5668; neighbours 3 V at 2.02–2.12 Å, 1 Ca at 2.21 Å
O ×1 at 0.3344 0.8313 0.1024; neighbours 3 V at 2.00 Å, 1 Ca at 2.22 Å
O ×1 at 0.4629 0.9756 0.2476; neighbours 3 V at 1.98–2.08 Å, 1 Ca at 2.17 Å
O ×1 at 0.6163 0.6901 0.4204; neighbours 3 V at 1.98–2.10 Å, 1 Ca at 2.18 Å
O ×1 at 0.4803 0.5455 0.2472; neighbours 3 V at 1.95–2.07 Å, 1 Ca at 2.16 Å
O ×1 at 0.8263 0.8316 0.0952; neighbours 3 V at 1.93–2.17 Å, 1 Ca at 2.32 Å
O ×1 at 0.9978 0.4900 0.2271; neighbours 3 V at 2.03 Å, 1 Ca at 2.21 Å
O ×1 at 0.8399 0.3191 0.0966; neighbours 3 V at 1.93–2.18 Å, 1 Ca at 2.31 Å
O ×1 at 0.3352 0.3365 0.0955; neighbours 3 V at 1.94–2.15 Å, 1 Ca at 2.32 Å
Volume 83.7 Å³ per formula unit, formation energy -1855 kJ/mol

---

### Ho4Co3
Space group P-3 (No. 147), 21 atoms in the conventional cell
Cell: a = 11.133 Å, c = 4.041 Å
Ho ×6 at 0.8659 0.3804 0.2487; neighbours 7 Co at 2.84–2.99 Å, 10 Ho at 3.46–4.04 Å
Ho ×6 at 0.2461 0.2232 0.2512; neighbours 5 Co at 2.77–4.00 Å, 12 Ho at 3.30–4.54 Å
Co ×2 at 0.3333 0.6667 0.2525; neighbours 3 Co at 2.32 Å, 6 Ho at 2.84 Å
Co ×6 at 0.5629 0.7194 0.2492; neighbours 1 Co at 2.32 Å, 8 Ho at 2.77–3.01 Å
Co ×1 at 0.0000 0.0000 0.0000; neighbours 12 Ho at 2.81–4.00 Å
Volume 144.6 Å³ per formula unit, formation energy -111 kJ/mol
Same arrangement of atoms: Tm4Co3

---

### CoPb3Nb2O9
Space group P-1 (No. 2), 30 atoms in the conventional cell
Cell: a = 5.664 Å, b = 5.693 Å, c = 14.000 Å, α = 88.67 °, β = 89.33 °, γ = 60.70 °
Nb ×2 at 0.1625 0.1543 0.6619; neighbours 6 O at 1.84–2.26 Å
Nb ×2 at 0.1579 0.1861 0.1600; neighbours 6 O at 1.84–2.26 Å
Co ×1 at 0.5000 0.5000 0.0000; neighbours 6 O at 2.06–2.12 Å
Co ×1 at 0.5000 0.5000 0.5000; neighbours 6 O at 2.05–2.17 Å
Pb ×2 at 0.5301 0.4540 0.7482; neighbours 9 O at 2.42–3.08 Å
Pb ×2 at 0.2157 0.1212 0.9200; neighbours 8 O at 2.40–2.88 Å
Pb ×2 at 0.1480 0.2231 0.4155; neighbours 8 O at 2.40–3.04 Å
O ×2 at 0.4785 0.0436 0.7440; neighbours 2 Nb at 1.96–2.26 Å, 3 Pb at 2.50–2.94 Å
O ×2 at 0.9712 0.0487 0.7643; neighbours 2 Nb at 2.04–2.08 Å, 2 Pb at 2.44–2.74 Å
O ×2 at 0.9873 0.5435 0.7421; neighbours 2 Nb at 1.94–2.26 Å, 3 Pb at 2.47–2.87 Å
O ×2 at 0.1332 0.6619 0.9223; neighbours 1 Nb at 1.84 Å, 1 Co at 2.12 Å, 3 Pb at 2.82–2.88 Å
O ×2 at 0.2049 0.6389 0.3968; neighbours 1 Nb at 2.00 Å, 1 Co at 2.05 Å, 2 Pb at 2.42–2.55 Å
O ×2 at 0.6268 0.6731 0.8956; neighbours 1 Nb at 1.91 Å, 1 Co at 2.06 Å, 2 Pb at 2.50–2.63 Å
O ×2 at 0.7322 0.6414 0.4270; neighbours 1 Nb at 1.96 Å, 1 Co at 2.10 Å, 3 Pb at 2.40–3.08 Å
O ×2 at 0.6301 0.1403 0.9236; neighbours 1 Nb at 2.04 Å, 1 Co at 2.12 Å, 3 Pb at 2.40–2.89 Å
O ×2 at 0.7119 0.1504 0.4103; neighbours 1 Nb at 1.84 Å, 1 Co at 2.17 Å, 4 Pb at 2.70–3.04 Å
Volume 196.8 Å³ per formula unit, formation energy -2890 kJ/mol

---

### Mn3P2O8
Space group P2_1/c (No. 14), 52 atoms in the conventional cell
Cell: a = 8.714 Å, b = 11.451 Å, c = 6.232 Å, β = 98.92 °
Mn ×4 at 0.4415 0.6150 0.3485; neighbours 6 O at 2.09–2.47 Å
Mn ×4 at 0.2253 0.9254 0.3315; neighbours 5 O at 2.00–2.33 Å
Mn ×4 at 0.1355 0.3061 0.3718; neighbours 5 O at 2.07–2.23 Å
P ×4 at 0.4136 0.3605 0.1119; neighbours 4 O at 1.53 Å
P ×4 at 0.1066 0.5862 0.3078; neighbours 4 O at 1.53 Å
O ×4 at 0.4326 0.7957 0.3952; neighbours 1 P at 1.54 Å, 2 Mn at 2.09–2.33 Å
O ×4 at 0.4270 0.4317 0.3240; neighbours 1 P at 1.54 Å, 2 Mn at 2.11–2.24 Å
O ×4 at 0.3758 0.0671 0.4041; neighbours 1 P at 1.53 Å, 2 Mn at 2.09–2.47 Å
O ×4 at 0.2827 0.2715 0.1242; neighbours 1 P at 1.54 Å, 2 Mn at 2.07–2.19 Å
O ×4 at 0.2295 0.9191 0.0122; neighbours 1 P at 1.53 Å, 2 Mn at 2.00–2.28 Å
O ×4 at 0.2005 0.6256 0.1324; neighbours 1 P at 1.53 Å, 2 Mn at 2.01–2.32 Å
O ×4 at 0.0313 0.4653 0.2567; neighbours 1 P at 1.54 Å, 2 Mn at 2.11–2.26 Å
O ×4 at 0.0193 0.1766 0.1657; neighbours 1 P at 1.54 Å, 2 Mn at 2.11–2.23 Å
Volume 153.6 Å³ per formula unit, formation energy -3124 kJ/mol

---

### Li2RhAu
Space group P4/mmm (No. 123), 4 atoms in the conventional cell
Cell: a = 3.881 Å, c = 3.582 Å
Li ×2 at 0.5000 0.0000 0.5000; neighbours 4 Au at 2.64 Å, 4 Rh at 2.64 Å, 4 Li at 2.74 Å
Rh ×1 at 0.0000 0.0000 0.0000; neighbours 8 Li at 2.64 Å, 4 Au at 2.74 Å
Au ×1 at 0.5000 0.5000 0.0000; neighbours 8 Li at 2.64 Å, 4 Rh at 2.74 Å
Volume 54.0 Å³ per formula unit, formation energy -71 kJ/mol
Same arrangement of atoms: TlPb2Bi

---

### MgPr4Ni
Space group F-43m (No. 216), 96 atoms in the conventional cell
Cell: a = 13.931 Å
Pr ×24 at 0.4390 0.2500 0.7500; neighbours 2 Ni at 2.87 Å, 2 Mg at 3.59 Å, 10 Pr at 3.69–3.74 Å
Pr ×24 at 0.3139 0.5000 0.5000; neighbours 2 Mg at 3.38 Å, 2 Ni at 3.57 Å, 10 Pr at 3.58–3.69 Å
Pr ×16 at 0.5965 0.0965 0.5965; neighbours 3 Ni at 2.86 Å, 3 Mg at 3.56 Å, 9 Pr at 3.58–3.80 Å
Mg ×16 at 0.8288 0.3288 0.8288; neighbours 3 Mg at 3.11 Å, 9 Pr at 3.38–3.59 Å
Ni ×16 at 0.8919 0.8919 0.8919; neighbours 9 Pr at 2.86–3.57 Å
Volume 169.0 Å³ per formula unit, formation energy -98 kJ/mol
Same arrangement of atoms: Dy4NiCd, Sm4PtCd, Hf4RhNi, Tm4NiCd

---

### AgGd5S8
Space group I-4 (No. 82), 28 atoms in the conventional cell
Cell: a = 8.298 Å, c = 8.364 Å
Gd ×8 at 0.3688 0.7517 0.1316; neighbours 8 S at 2.74–3.04 Å
Gd ×2 at 0.5000 0.0000 0.7500; neighbours 8 S at 2.76–2.96 Å
Ag ×2 at 0.5000 0.5000 0.5000; neighbours 8 S at 2.76–3.11 Å
S ×8 at 0.0700 0.6781 0.9512; neighbours 5 Gd at 2.76–3.04 Å, 1 Ag at 2.76 Å
S ×8 at 0.3168 0.4244 0.1841; neighbours 5 Gd at 2.74–3.02 Å, 1 Ag at 3.11 Å
Volume 288.0 Å³ per formula unit, formation energy -2884 kJ/mol
Same arrangement of atoms: AgSm5Se8, KCe5S8, TlLa5Se8, AgCe5S8

---

### ZrIn3
Space group I4/mmm (No. 139), 16 atoms in the conventional cell
Cell: a = 4.280 Å, c = 18.856 Å
Zr ×4 at 0.5000 0.5000 0.3808; neighbours 12 In at 3.03–3.27 Å, 4 Zr at 4.28 Å
In ×4 at 0.0000 0.5000 0.5000; neighbours 8 In at 3.03–3.17 Å, 4 Zr at 3.10 Å
In ×4 at 0.0000 0.5000 0.2500; neighbours 8 In at 3.03–3.20 Å, 4 Zr at 3.27 Å
In ×4 at 0.5000 0.5000 0.1238; neighbours 4 Zr at 3.03 Å, 8 In at 3.17–3.20 Å
Volume 86.3 Å³ per formula unit, formation energy -135 kJ/mol